Lowest-energy products of mixtures of solids, 0 K (calculated, from a machine-learned potential)

SrBr2 + Ba -> Sr + BaBr2   -37 ± 8 kJ/mol
TcO2 + GeO2: no products of lower energy found
Yb2S3 + SnS2: no products of lower energy found
LiBr + HgBr2: no products of lower energy found
CF4 + MoF6: no products of lower energy found
NdN + PrN: no products of lower energy found
GdCl3 + HCl: no products of lower energy found
SiI4 + 4 Ni -> 2 NiI2 + Ni2Si   -145 ± 17 kJ/mol
TcS2 + Tm2S3: no products of lower energy found
CoF2 + Pb: no products of lower energy found

* * *

Crystal structures (±0.7 kcal/mol per atom)

### SrCa3N2Br2
Space group Pm (No. 6), 8 atoms in the conventional cell
Cell: a = 6.502 Å, b = 3.752 Å, c = 7.279 Å, β = 107.37 °
Sr ×1 at 0.2711 0.0000 0.3118; neighbours 3 N at 2.57 Å, 3 Br at 3.11–3.13 Å
Ca ×1 at 0.7757 0.5000 0.3326; neighbours 3 N at 2.45–2.47 Å, 3 Br at 3.17–3.21 Å
Ca ×1 at 0.7259 0.0000 0.6794; neighbours 3 N at 2.46 Å, 3 Br at 3.04–3.06 Å
Ca ×1 at 0.2268 0.5000 0.6791; neighbours 3 N at 2.50 Å, 3 Br at 3.08–3.11 Å
Br ×1 at 0.9907 0.5000 0.9888; neighbours 4 Ca at 3.04–3.21 Å, 2 Sr at 3.13 Å
Br ×1 at 0.5060 0.0000 0.9965; neighbours 5 Ca at 3.06–3.17 Å, 1 Sr at 3.11 Å
N ×1 at 0.5070 0.5000 0.5071; neighbours 4 Ca at 2.45–2.50 Å, 2 Sr at 2.57 Å
N ×1 at 0.9968 0.0000 0.5047; neighbours 5 Ca at 2.46–2.50 Å, 1 Sr at 2.58 Å
Volume 169.5 Å³ per formula unit, formation energy -286 kcal/mol

---

### MgTm2Se4
Space group Pca2_1 (No. 29), 56 atoms in the conventional cell
Cell: a = 13.042 Å, b = 7.741 Å, c = 13.181 Å
Tm ×4 at 0.1078 0.8799 0.6863; neighbours 6 Se at 2.75–2.82 Å
Tm ×4 at 0.1300 0.3797 0.3255; neighbours 6 Se at 2.74–2.84 Å
Tm ×4 at 0.1320 0.6248 0.9899; neighbours 7 Se at 2.80–3.05 Å
Tm ×4 at 0.1330 0.1246 0.9883; neighbours 7 Se at 2.80–3.04 Å
Mg ×4 at 0.1064 0.3738 0.6888; neighbours 6 Se at 2.65–2.80 Å
Mg ×4 at 0.1283 0.8728 0.3219; neighbours 6 Se at 2.66–2.76 Å
Se ×4 at 0.0112 0.8763 0.8774; neighbours 1 Mg at 2.76 Å, 4 Tm at 2.79–2.91 Å
Se ×4 at 0.0362 0.3751 0.1309; neighbours 1 Mg at 2.80 Å, 4 Tm at 2.82–2.98 Å
Se ×4 at 0.0174 0.3726 0.8706; neighbours 2 Mg at 2.66–2.76 Å, 3 Tm at 2.78–2.92 Å
Se ×4 at 0.0420 0.8725 0.1361; neighbours 2 Mg at 2.70–2.80 Å, 3 Tm at 2.82–3.00 Å
Se ×4 at 0.2134 0.8742 0.5056; neighbours 1 Mg at 2.66 Å, 3 Tm at 2.75–2.80 Å
Se ×4 at 0.2137 0.3753 0.5184; neighbours 1 Mg at 2.65 Å, 3 Tm at 2.77–2.81 Å
Se ×4 at 0.2298 0.1250 0.7788; neighbours 2 Mg at 2.75–2.78 Å, 3 Tm at 2.76–3.04 Å
Se ×4 at 0.2278 0.6273 0.7785; neighbours 2 Mg at 2.73–2.79 Å, 3 Tm at 2.74–3.05 Å
Volume 166.3 Å³ per formula unit, formation energy -315 kcal/mol

* * *

Reaction energies between solids at 0 K

3 SrBr2 + Lu2O3 = 3 SrO + 2 LuBr3   175 ± 5 kcal/mol
3 K2O + Ca3N2 = 2 K3N + 3 CaO   -18 ± 11 kcal/mol
Na2S + BeCl2 = 2 NaCl + BeS   -50 ± 3 kcal/mol
3 Li2O + La2Se3 = 3 Li2Se + La2O3   -33 ± 10 kcal/mol
3 Na2Se + 2 YI3 = 6 NaI + Y2Se3   -104 ± 12 kcal/mol
2 ScBr3 + La2S3 = Sc2S3 + 2 LaBr3   -51 ± 7 kcal/mol
3 CaO + Sc2Te3 = 3 CaTe + Sc2O3   -101 ± 8 kcal/mol
3 AgBr + NdN = Ag3N + NdBr3   15 ± 6 kcal/mol
4 GdBr3 + 3 ZrTe2 = 2 Gd2Te3 + 3 ZrBr4   110 ± 17 kcal/mol
3 CdSe + Sc2S3 = 3 CdS + Sc2Se3   22 ± 8 kcal/mol

* * *

Lowest-energy products of mixtures of solids, 0 K

SrBr2 + Eu: no products of lower energy found

Er2O3 + PuO2: no products of lower energy found

PbF4 + VF5: no products of lower energy found

* * *

Reaction energies between solids at 0 K

2 SrBr2 + HfF4 ⟶ 2 SrF2 + HfBr4   1.96 ± 0.08 eV
K2S + MgBr2 ⟶ 2 KBr + MgS   -2.44 ± 0.14 eV
3 CaBr2 + 2 GdN ⟶ Ca3N2 + 2 GdBr3   6.86 ± 0.4 eV
2 LiI + Na2S ⟶ Li2S + 2 NaI   -1.15 ± 0.16 eV
3 ZnSe + 2 YBr3 ⟶ 3 ZnBr2 + Y2Se3   1.88 ± 0.4 eV
2 KCl + CdTe ⟶ K2Te + CdCl2   2.48 ± 0.18 eV
3 Na2O + 2 YI3 ⟶ 6 NaI + Y2O3   -12.01 ± 0.3 eV
3 MgS + 2 NdCl3 ⟶ 3 MgCl2 + Nd2S3   -0.13 ± 0.3 eV
3 MgI2 + 2 GaCl3 ⟶ 3 MgCl2 + 2 GaI3   -2.42 ± 0.12 eV
Na2Se + SrI2 ⟶ 2 NaI + SrSe   -1.08 ± 0.18 eV

* * *

Polymorphs of Sr4Br6O (±1.7 kcal/mol)

1) P4_2/nmc, 329.7 Å³ per formula unit, relative energy 25.5 kcal/mol; a = 9.561 Å, c = 7.213 Å; origin choice 2
   Sr (0.250, 0.982, 0.095): 1 O at 2.48 Å, 6 Br at 3.03–3.24 Å
   Br (0.952, 0.048, 0.250): 4 Sr at 3.13–3.16 Å
   Br (0.250, 0.250, 0.371): 4 Sr at 3.03–3.24 Å
   O (0.750, 0.250, 0.750): 4 Sr at 2.48 Å
2) P6_3mc, 312.0 Å³ per formula unit, relative energy 0.0 kcal/mol; a = 9.796 Å, c = 7.509 Å
   Sr (0.600, 0.800, 0.498): 1 O at 2.38 Å, 7 Br at 3.09–3.37 Å
   Sr (0.333, 0.667, 0.084): 1 O at 2.36 Å, 9 Br at 3.13–3.75 Å
   Br (0.068, 0.534, 0.794): 6 Sr at 3.13–3.75 Å
   Br (0.862, 0.724, 0.612): 4 Sr at 3.09–3.32 Å
   O (0.667, 0.333, 0.898): 4 Sr at 2.36–2.38 Å

* * *

Crystal structure (±0.03 eV/atom)

### KSr2Br5
Space group P2_1/c (No. 14), 32 atoms in the conventional cell
Cell: a = 9.203 Å, b = 8.225 Å, c = 13.215 Å, β = 90.03 °
K ×4 at 0.5079 0.9568 0.8297; neighbours 9 Br at 3.26–4.19 Å
Sr ×4 at 0.0013 0.9756 0.8220; neighbours 8 Br at 3.13–3.24 Å
Sr ×4 at 0.2516 0.9292 0.5060; neighbours 7 Br at 2.99–3.19 Å
Br ×4 at 0.5388 0.8282 0.5915; neighbours 2 Sr at 2.99–3.06 Å, 3 K at 3.26–4.19 Å
Br ×4 at 0.2206 0.1696 0.6833; neighbours 3 Sr at 3.08–3.24 Å, 2 K at 3.44–3.71 Å
Br ×4 at 0.2335 0.6935 0.7825; neighbours 3 Sr at 3.13–3.20 Å, 2 K at 3.39–3.41 Å
Br ×4 at 0.2218 0.5429 0.5021; neighbours 3 Sr at 3.13–3.19 Å, 2 K at 3.41–3.48 Å
Br ×4 at 0.0399 0.3382 0.9004; neighbours 4 Sr at 3.05–3.18 Å
Volume 250.1 Å³ per formula unit, formation energy -2.358 eV/atom

* * *

Lowest-energy products of mixtures of solids, 0 K

SrBr2 + PrBr3: no products of lower energy found
Cr2Se3 + ReSe2: no products of lower energy found
PbI2 + LaI3: no products of lower energy found

* * *

SrBr2 + Dy: no products of lower energy found
EuSe + Bi2Se3: no products of lower energy found

* * *

Coordination of Ta by Br alone, 29 crystal sites

neighbours: 6, 5, 4
share: 83%, 10%, 7%